## Relaxed crystal structure (calculated, ±1.2 kcal/mol per atom)

### Cs2H4PSe3O2
Space group Pnnm (No. 58), 48 atoms in the conventional cell
Cell: a = 9.941 Å, b = 12.571 Å, c = 7.735 Å
Cs ×4 at 0.3852 0.3268 0.5000; neighbours 4 O at 3.39–3.52 Å, 8 Se at 3.72–4.23 Å
Cs ×2 at 0.0000 0.5000 0.5000; neighbours 4 O at 3.04 Å, 6 Se at 3.82–4.24 Å
Cs ×2 at 0.0000 0.5000 0.0000; neighbours 4 O at 3.10 Å, 6 Se at 3.70–4.23 Å
P ×4 at 0.3869 0.4905 0.0000; neighbours 3 Se at 2.18–2.19 Å, 1 P at 2.26 Å
H ×8 at 0.1696 0.3161 0.1880; neighbours 1 O at 0.98 Å
H ×8 at 0.0738 0.2533 0.3057; neighbours 1 O at 0.97 Å
Se ×8 at 0.3132 0.5665 0.2341; neighbours 1 P at 2.18 Å, 5 Cs at 3.70–4.23 Å
Se ×4 at 0.3576 0.3177 0.0000; neighbours 1 P at 2.19 Å, 4 Cs at 3.88–4.24 Å
O ×8 at 0.0871 0.3232 0.2554; neighbours 2 H at 0.97 Å, 4 Cs at 3.04–3.52 Å
Volume 241.7 Å³ per formula unit, formation energy -296 kcal/mol

---

## Relaxed crystal structures

Na2UO4
Space group I4/mmm (No. 139), 14 atoms in the conventional cell
Cell: a = 4.323 Å, c = 11.591 Å
Na ×4; neighbours 5 O at 2.23–2.73 Å
U ×2; neighbours 6 O at 1.90–2.16 Å
O ×4; neighbours 2 U at 2.16 Å, 4 Na at 2.73 Å
O ×4; neighbours 1 U at 1.90 Å, 1 Na at 2.23 Å
Volume 108.3 Å³ per formula unit, formation energy -446 kcal/mol

---

CoN
Space group Imm2 (No. 44), 4 atoms in the conventional cell
Cell: a = 2.812 Å, b = 3.769 Å, c = 3.157 Å
Co ×2; neighbours 6 N at 1.87–2.38 Å
N ×2; neighbours 6 Co at 1.87–2.38 Å
Volume 16.7 Å³ per formula unit, formation energy 16 kcal/mol

---

NaW12H12PO40
Space group P1 (No. 1), 132 atoms in the conventional cell
Cell: a = 11.957 Å, b = 12.299 Å, c = 14.488 Å, α = 70.23 °, β = 70.04 °, γ = 67.02 °
Na: neighbours 5 O at 2.31–2.61 Å
P: neighbours 4 O at 1.53 Å
H: neighbours 0 to 1 O at 0.98 Å, 0 to 1 H at 0.74 Å
W: neighbours 6 O at 1.68–2.50 Å
O: neighbours 1 to 3 W at 1.68–2.50 Å, 0 to 1 P at 1.53 Å, 0 to 1 H at 0.98 Å, 0 to 1 Na at 2.31–2.61 Å
Volume 895.5 Å³ per formula unit, formation energy -2702 kcal/mol

---

EuNiIn2
Space group Cmcm (No. 63), 16 atoms in the conventional cell
Cell: a = 4.352 Å, b = 10.675 Å, c = 7.582 Å
Eu ×4; neighbours 3 Ni at 2.96–3.22 Å, 10 In at 3.33–3.47 Å, 4 Eu at 3.99–4.35 Å
In ×8; neighbours 3 Ni at 2.66–2.73 Å, 4 In at 2.98–3.39 Å, 5 Eu at 3.33–3.47 Å
Ni ×4; neighbours 6 In at 2.66–2.73 Å, 3 Eu at 2.96–3.22 Å
Volume 88.1 Å³ per formula unit, formation energy -43 kcal/mol

---

Mg3In
Space group C2/m (No. 12), 16 atoms in the conventional cell
Cell: a = 10.970 Å, b = 6.305 Å, c = 5.439 Å, β = 107.69 °
Mg ×8; neighbours 8 Mg at 3.12–3.23 Å, 4 In at 3.13–3.19 Å
Mg ×4; neighbours 9 Mg at 3.12–3.24 Å, 3 In at 3.14 Å
In ×4; neighbours 11 Mg at 3.13–3.19 Å, 1 In at 3.37 Å
Volume 89.6 Å³ per formula unit, formation energy -7 kcal/mol

---

BaCuLuFeO5
Space group P4mm (No. 99), 9 atoms in the conventional cell
Cell: a = 3.831 Å, c = 7.662 Å
Ba ×1; neighbours 12 O at 2.74–3.35 Å
Lu ×1; neighbours 8 O at 2.34–2.37 Å
Fe ×1; neighbours 5 O at 1.84–1.99 Å
Cu ×1; neighbours 5 O at 1.93–2.36 Å
O ×1; neighbours 1 Fe at 1.84 Å, 1 Cu at 2.36 Å, 4 Ba at 2.74 Å
O ×2; neighbours 2 Cu at 1.93 Å, 2 Lu at 2.37 Å, 2 Ba at 2.90 Å
O ×2; neighbours 2 Fe at 1.99 Å, 2 Lu at 2.34 Å, 2 Ba at 3.35 Å
Volume 112.4 Å³ per formula unit, formation energy -515 kcal/mol
Same arrangement of atoms: BaCuTmFeO5, BaCuSmFeO5, BaCoCuYO5, BaCuYMnO5

---

Ba2MgMn2O6
Space group C2 (No. 5), 22 atoms in the conventional cell
Cell: a = 5.439 Å, b = 10.800 Å, c = 5.367 Å, β = 97.59 °
Ba ×2; neighbours 8 O at 2.71–2.83 Å
Ba ×2; neighbours 8 O at 2.68–2.95 Å
Mg ×2; neighbours 5 O at 2.06–2.13 Å
Mn ×2; neighbours 5 O at 1.83–2.09 Å
Mn ×2; neighbours 5 O at 1.88–2.10 Å
O ×4; neighbours 2 Mn at 1.88–2.09 Å, 1 Mg at 2.06 Å, 2 Ba at 2.76–2.95 Å
O ×2; neighbours 1 Mg at 2.08 Å, 1 Mn at 2.10 Å, 4 Ba at 2.68–2.72 Å
O ×4; neighbours 2 Mn at 1.95–1.99 Å, 1 Mg at 2.13 Å, 2 Ba at 2.83–2.86 Å
O ×2; neighbours 1 Mn at 1.83 Å, 4 Ba at 2.71 Å
Volume 156.2 Å³ per formula unit, formation energy -640 kcal/mol

---

Sc2CdIn
Space group Fm-3m (No. 225), 16 atoms in the conventional cell
Cell: a = 7.016 Å
Sc ×8; neighbours 4 Cd at 3.04 Å, 4 In at 3.04 Å, 6 Sc at 3.51 Å
Cd ×4; neighbours 8 Sc at 3.04 Å, 6 In at 3.51 Å
In ×4; neighbours 8 Sc at 3.04 Å, 6 Cd at 3.51 Å
Volume 86.3 Å³ per formula unit, formation energy -39 kcal/mol
Same arrangement of atoms: TbAg2In, Mg2RhAg, Sc2IrAg, HfTaRu2